## Crystal structures (calculated, from a machine-learned potential, ±0.03 eV/atom)

### Li3V5P6O24
Space group P-1 (No. 2), 76 atoms in the conventional cell
Cell: a = 6.307 Å, b = 10.617 Å, c = 15.659 Å, α = 89.08 °, β = 78.77 °, γ = 87.20 °
Li ×2 at 0.5104 0.4240 0.2973; neighbours 2 O at 2.03–2.05 Å
Li ×2 at 0.0285 0.2519 0.9423; neighbours 4 O at 2.09–2.11 Å
Li ×2 at 0.1874 0.0670 0.3114; neighbours 3 O at 2.01–2.38 Å
V ×2 at 0.7165 0.0742 0.0972; neighbours 5 O at 1.90–2.02 Å
V ×1 at 0.5000 0.0000 0.5000; neighbours 6 O at 1.95–2.05 Å
V ×2 at 0.1974 0.7497 0.6094; neighbours 6 O at 1.93–2.06 Å
V ×2 at 0.1897 0.2479 0.6304; neighbours 6 O at 1.92–2.14 Å
V ×2 at 0.8108 0.5759 0.9004; neighbours 5 O at 1.90–2.02 Å
V ×1 at 0.0000 0.5000 0.5000; neighbours 6 O at 1.94–2.07 Å
P ×2 at 0.7347 0.3774 0.0565; neighbours 4 O at 1.50–1.56 Å
P ×2 at 0.3070 0.9891 0.7029; neighbours 4 O at 1.53–1.55 Å
P ×2 at 0.2837 0.7497 0.4324; neighbours 4 O at 1.50–1.58 Å
P ×2 at 0.2755 0.2495 0.4472; neighbours 4 O at 1.51–1.56 Å
P ×2 at 0.9956 0.5094 0.7034; neighbours 4 O at 1.51–1.55 Å
P ×2 at 0.7889 0.8775 0.9440; neighbours 4 O at 1.50–1.57 Å
O ×2 at 0.8642 0.4122 0.1242; neighbours 1 P at 1.52 Å, 1 V at 2.02 Å
O ×2 at 0.7533 0.2332 0.0395; neighbours 1 P at 1.55 Å, 1 V at 1.90 Å, 1 Li at 2.09 Å
O ×2 at 0.8165 0.9220 0.0359; neighbours 1 P at 1.57 Å, 1 V at 1.91 Å, 1 Li at 2.10 Å
O ×2 at 0.5998 0.0561 0.2183; neighbours 1 P at 1.53 Å, 1 V at 1.91 Å
O ×2 at 0.4969 0.0097 0.3725; neighbours 1 P at 1.54 Å, 1 V at 2.00 Å, 1 Li at 2.38 Å
O ×2 at 0.5040 0.7163 0.3783; neighbours 1 P at 1.51 Å, 1 V at 1.97 Å
O ×2 at 0.4862 0.2814 0.3883; neighbours 1 P at 1.51 Å, 1 V at 2.01 Å, 1 Li at 2.05 Å
O ×2 at 0.5061 0.4281 0.0835; neighbours 1 P at 1.50 Å, 1 V at 1.97 Å
O ×2 at 0.2898 0.8583 0.4998; neighbours 1 P at 1.58 Å, 2 V at 2.05 Å
O ×2 at 0.2846 0.1395 0.5142; neighbours 1 P at 1.56 Å, 2 V at 1.95–2.14 Å
O ×2 at 0.1924 0.1193 0.7176; neighbours 1 P at 1.53 Å, 1 V at 1.92 Å
O ×2 at 0.1394 0.8987 0.6817; neighbours 1 P at 1.55 Å, 1 V at 1.94 Å, 1 Li at 2.06 Å
O ×2 at 0.1797 0.6041 0.6853; neighbours 1 P at 1.55 Å, 1 V at 1.93 Å, 1 Li at 2.03 Å
O ×2 at 0.0939 0.3810 0.7200; neighbours 1 P at 1.51 Å, 1 V at 1.99 Å
O ×2 at 0.2137 0.6422 0.5010; neighbours 1 P at 1.57 Å, 2 V at 2.04–2.07 Å
O ×2 at 0.2009 0.3563 0.5153; neighbours 1 P at 1.56 Å, 2 V at 1.98–2.11 Å
O ×2 at 0.4156 0.0702 0.0805; neighbours 1 P at 1.50 Å, 1 V at 1.97 Å
O ×2 at 0.9832 0.9142 0.8764; neighbours 1 P at 1.52 Å, 1 V at 2.02 Å
O ×2 at 0.1160 0.7815 0.3782; neighbours 1 P at 1.50 Å, 1 V at 2.00 Å
O ×2 at 0.1203 0.2188 0.3890; neighbours 1 P at 1.51 Å, 1 V at 2.01 Å, 1 Li at 2.01 Å
O ×2 at 0.1164 0.4914 0.3757; neighbours 1 P at 1.54 Å, 1 V at 1.94 Å
O ×2 at 0.7909 0.7326 0.9597; neighbours 1 P at 1.55 Å, 1 V at 1.90 Å, 1 Li at 2.09 Å
O ×2 at 0.1849 0.4450 0.2213; neighbours 1 P at 1.54 Å, 1 V at 1.92 Å
O ×2 at 0.8479 0.4253 0.9648; neighbours 1 P at 1.56 Å, 1 V at 1.91 Å, 1 Li at 2.11 Å
Volume 513.6 Å³ per formula unit, formation energy -2.550 eV/atom

---

### LiV2P3O12
Space group R-3c (No. 167), 108 atoms in the conventional cell
Cell: a = 8.444 Å, c = 20.280 Å
Li ×6 at 0.0000 0.0000 0.5000; neighbours 6 O at 2.19 Å
V ×12 at 0.0000 0.0000 0.8597; neighbours 6 O at 1.86–1.94 Å
P ×18 at 0.3759 0.0426 0.5833; neighbours 4 O at 1.53 Å
O ×36 at 0.6430 0.1467 0.4123; neighbours 1 P at 1.53 Å, 1 V at 1.94 Å, 1 Li at 2.19 Å
O ×36 at 0.1878 0.1890 0.6879; neighbours 1 P at 1.53 Å, 1 V at 1.86 Å
Volume 208.7 Å³ per formula unit, formation energy -2.516 eV/atom
Same arrangement of atoms: LiMn2P3O12, NiFe2P3O12, LiSn2P3O12, NaSn2P3O12

---

### Li3V3P8O29
Space group P1 (No. 1), 86 atoms in the conventional cell
Cell: a = 9.461 Å, b = 9.481 Å, c = 14.073 Å, α = 84.78 °, β = 85.37 °, γ = 60.80 °
Li: neighbours 3 to 4 O at 1.84–2.30 Å
V: neighbours 6 O at 1.75–2.00 Å
P: neighbours 4 O at 1.45–1.61 Å
O: neighbours 1 to 2 P at 1.45–1.61 Å, 0 to 2 Li at 1.84–2.30 Å, 0 to 1 V at 1.75–2.00 Å
Volume 548.2 Å³ per formula unit, formation energy -2.355 eV/atom